Lowest-energy products of mixtures of solids, 0 K (calculated, from a machine-learned potential)

NdI3 + ErI3: no products of lower energy found
GeBr4 + SmBr3: no products of lower energy found


3 GeSe2 + 4 Tb -> 3 Ge + 2 Tb2Se3   -432 ± 11 kcal/mol
InBr3 + CuBr2: no products of lower energy found
ThS2 + Ir: no products of lower energy found


ZnS + Tc: no products of lower energy found

BaTe + Bi2Te3: no products of lower energy found

2 SnS2 + Os → OsS2 + 2 SnS
Formation energies (eV): SnS2 −1.5451; Os 0.0000; OsS2 −1.4414; SnS −1.0616.
ΔE = 1×(−1.4414) + 2×(−1.0616) − 2×(−1.5451) − 1×(0.0000) ≈ −0.47 ± 0.2 eV

EuBr3 + BaBr2: no products of lower energy found

NiO + Nd2O3: no products of lower energy found

CdS + IrS2: no products of lower energy found

XeF6 + Mo → Xe + MoF6
Formation energies (eV): XeF6 −3.48; Mo 0.00; Xe 0.00; MoF6 −16.84.
ΔE = 1×(0.00) + 1×(−16.84) − 1×(−3.48) − 1×(0.00) = −13.36 ± 0.16 eV

Nd2O3 + Nb2O5 → 2 NdNbO4
Formation energies (eV): Nd2O3 −18.72; Nb2O5 −19.89; NdNbO4 −20.47.
ΔE = 2×(−20.47) − 1×(−18.72) − 1×(−19.89) = −2.33 ± 0.2 eV

CoF3 + SmF3: no products of lower energy found

RuTe2 + GeTe: no products of lower energy found


Li2Te + Pb: no products of lower energy found
PdS + TiS2: no products of lower energy found
12 ZnTe + 9 Tb → 4 Tb2Te3 + TbZn12   -473 ± 30 kcal/mol
TlI3 + 3 Rb → Tl + 3 RbI   -208 ± 3 kcal/mol